Bond lengths by coordination number (calculated)

- Np–F: neighbours 8, average length, median 2.27 Å, average length, middle 80% 2.25–2.28 Å, crystals 4, example NpF4
- Np–F: neighbours 9, average length, median 2.33 Å, average length, middle 80% 2.25–2.40 Å, crystals 8, example Na3Np6FeF30

---

Hydrides of Np (±6 kJ/mol per atom of the compound)

compound,H per Np,formation energy per Np (kJ/mol),formation energy per H (kJ/mol)
NpH2,2.00,-120,-60
NpH3,3.00,-169,-56

2 NpH2 + H2 -> 2 NpH3: -98 ± 40 kJ/mol, or -49 per H

---

Polymorphs of NpH3 (±3 kJ/mol)

1) P-3c1, 40.7 Å³ per formula unit, relative energy 0.0 kJ/mol
   Np: 11 H at 2.16–2.41 Å
   H: 3 Np at 2.16 Å
   H: 3 Np at 2.17 Å
   H: 4 Np at 2.30–2.41 Å
2) P6_3/mmc, 40.7 Å³ per formula unit, relative energy 0.0 kJ/mol
   Np: 11 H at 2.17–2.40 Å
   H: 3 Np at 2.17 Å
   H: 4 Np at 2.30–2.40 Å
3) I4/mmm, 36.3 Å³ per formula unit, relative energy 5.0 kJ/mol
   Np: 14 H at 2.29–2.97 Å
   H: 4 Np at 2.29 Å
   H: 6 Np at 2.47–2.97 Å

---

Crystal structures (±0.07 eV/atom)

HoNp3
Space group Pm-3m (No. 221), 4 atoms in the conventional cell
Cell: a = 4.653 Å
Ho ×1 at 0.0000 0.0000 0.0000
Np ×3 at 0.5000 0.0000 0.5000
Volume 100.8 Å³ per formula unit, formation energy 0.319 eV/atom
Same arrangement of atoms: ThPa3

TbCuAl
Space group Imma (No. 74), 12 atoms in the conventional cell
Cell: a = 5.437 Å, b = 5.439 Å, c = 7.466 Å
Tb ×4 at 0.0000 0.2500 0.3775
Al ×4 at 0.5000 0.5000 0.5000
Cu ×4 at 0.2500 0.2500 0.7500
Volume 55.2 Å³ per formula unit, formation energy -0.397 eV/atom

NaScSi2O6
Space group C2/c (No. 15), 40 atoms in the conventional cell
Cell: a = 9.816 Å, b = 9.010 Å, c = 5.339 Å, β = 107.37 °
Na ×4 at 0.5000 0.8022 0.2500
Sc ×4 at 0.5000 0.3964 0.2500
Si ×8 at 0.7086 0.0872 0.2539
O ×8 at 0.6494 0.0076 0.4783
O ×8 at 0.6408 0.2486 0.1911
O ×8 at 0.8817 0.9212 0.8533
Volume 112.7 Å³ per formula unit, formation energy -3.309 eV/atom

CoAl2Cl8
Space group C2/c (No. 15), 44 atoms in the conventional cell
Cell: a = 16.716 Å, b = 7.597 Å, c = 11.494 Å, β = 131.22 °
Al ×8 at 0.0884 0.2512 0.0345
Co ×4 at 0.0000 0.0057 0.2500
Cl ×8 at 0.1626 0.4828 0.0524
Cl ×8 at 0.1568 0.0146 0.0251
Cl ×8 at 0.0871 0.2413 0.2213
Cl ×8 at 0.9295 0.2261 0.8118
Volume 274.5 Å³ per formula unit, formation energy -1.623 eV/atom

Ni43B12Ge3
Space group R3m (No. 160), 174 atoms in the conventional cell
Cell: a = 7.356 Å, c = 36.039 Å
Ni ×18 at 0.3392 0.3366 0.9995
Ni ×18 at 0.0035 0.6704 0.8334
Ni ×9 at 0.2275 0.1137 0.9439
Ni ×9 at 0.8914 0.4457 0.7771
Ni ×9 at 0.7779 0.2221 0.8901
Ni ×9 at 0.4460 0.5540 0.7225
Ni ×3 at 0.0000 0.0000 0.9997
Ni ×3 at 0.6667 0.3333 0.8335
Ni ×9 at 0.0220 0.5110 0.9362
Ni ×9 at 0.6818 0.8409 0.7697
Ni ×3 at 0.3333 0.6667 0.8574
Ni ×3 at 0.0000 0.0000 0.6912
Ni ×9 at 0.6540 0.8270 0.8966
Ni ×9 at 0.3177 0.1588 0.7300
Ni ×3 at 0.3333 0.6667 0.9771
Ni ×3 at 0.0000 0.0000 0.8092
Ni ×3 at 0.6667 0.3333 0.9581
Ge ×3 at 0.3333 0.6667 0.7918
Ge ×3 at 0.0000 0.0000 0.8743
Ge ×3 at 0.6667 0.3333 0.7089
B ×9 at 0.1822 0.8178 0.9544
B ×9 at 0.8488 0.1512 0.7877
B ×9 at 0.0307 0.5153 0.8790
B ×9 at 0.6980 0.8490 0.7120
Volume 563.0 Å³ per formula unit, formation energy -0.255 eV/atom

KMnCPO7
Space group P-1 (No. 2), 22 atoms in the conventional cell
Cell: a = 4.883 Å, b = 5.981 Å, c = 9.332 Å, α = 86.40 °, β = 80.56 °, γ = 86.45 °
K ×2 at 0.6103 0.2775 0.3243
Mn ×2 at 0.2312 0.7487 0.1542
P ×2 at 0.1980 0.2602 0.0601
C ×2 at 0.0308 0.7663 0.3996
O ×2 at 0.0763 0.2363 0.4730
O ×2 at 0.2975 0.7227 0.3514
O ×2 at 0.8999 0.8103 0.2871
O ×2 at 0.1610 0.4411 0.1735
O ×2 at 0.3116 0.0522 0.1407
O ×2 at 0.6040 0.6698 0.0763
O ×2 at 0.9100 0.2218 0.0234
Volume 134.0 Å³ per formula unit, formation energy -2.074 eV/atom

Cs2CuBiI6
Space group Fm-3m (No. 225), 40 atoms in the conventional cell
Cell: a = 11.716 Å
Cs ×8 at 0.2500 0.7500 0.2500
Cu ×4 at 0.0000 0.0000 0.5000
Bi ×4 at 0.5000 0.0000 0.5000
I ×24 at 0.2600 0.0000 0.0000
Volume 402.1 Å³ per formula unit, formation energy -0.941 eV/atom
Same arrangement of atoms: Ba2CoUO6, Sr2PrBiO6, Ba2HoSbO6, Rb2KTlI6

Cu6InClO8
Space group I4/mmm (No. 139), 32 atoms in the conventional cell
Cell: a = 6.404 Å, c = 9.135 Å
In ×2 at 0.5000 0.5000 0.5000
Cu ×4 at 0.0000 0.5000 0.0000
Cu ×8 at 0.7500 0.2500 0.2500
Cl ×2 at 0.0000 0.0000 0.5000
O ×16 at 0.0000 0.7122 0.1392
Volume 187.3 Å³ per formula unit, formation energy -0.978 eV/atom
Same arrangement of atoms: Cu6YClO8

---

Crystal structures (±1.5 kcal/mol per atom)

### NpI2O9
Space group P2_12_12 (No. 18), 48 atoms in the conventional cell
Cell: a = 8.001 Å, b = 12.702 Å, c = 7.529 Å
Np ×2 at 0.5000 0.0000 0.6731; neighbours 7 O at 1.79–2.45 Å
Np ×2 at 0.5000 0.5000 0.8545; neighbours 7 O at 1.75–2.58 Å
I ×4 at 0.8225 0.7868 0.8345; neighbours 3 O at 1.80–1.83 Å
I ×4 at 0.1945 0.7006 0.6606; neighbours 4 O at 1.79–2.32 Å
O ×4 at 0.3125 0.9239 0.6548; neighbours 1 Np at 1.79 Å
O ×4 at 0.6930 0.5652 0.8461; neighbours 1 Np at 1.75 Å
O ×2 at 0.5000 0.0000 0.9187; neighbours 1 Np at 1.85 Å
O ×2 at 0.5000 0.5000 0.5120; neighbours 1 Np at 2.58 Å
O ×4 at 0.6323 0.8291 0.7296; neighbours 1 I at 1.80 Å, 1 Np at 2.45 Å
O ×4 at 0.3991 0.6419 0.7343; neighbours 1 I at 1.88 Å, 1 Np at 2.17 Å
O ×4 at 0.9335 0.7762 0.6224; neighbours 2 I at 1.83–2.32 Å
O ×4 at 0.1271 0.7170 0.8893; neighbours 1 I at 1.82 Å
O ×4 at 0.9050 0.9130 0.9030; neighbours 1 I at 1.81 Å, 1 Np at 2.27 Å
O ×4 at 0.1008 0.5775 0.6037; neighbours 1 I at 1.79 Å, 1 Np at 2.44 Å
Volume 191.3 Å³ per formula unit, formation energy -270 kcal/mol

---

### LiSn2N3
Space group Cmc2_1 (No. 36), 24 atoms in the conventional cell
Cell: a = 10.351 Å, b = 5.886 Å, c = 5.450 Å
Li ×4 at 0.5000 0.6585 0.0064; neighbours 4 N at 2.05–2.22 Å
Sn ×8 at 0.6604 0.1758 0.0083; neighbours 4 N at 2.00–2.08 Å
N ×8 at 0.6756 0.1572 0.6292; neighbours 3 Sn at 2.07 Å, 1 Li at 2.22 Å
N ×4 at 0.0000 0.1725 0.6306; neighbours 2 Sn at 2.00 Å, 2 Li at 2.05 Å
Volume 83.0 Å³ per formula unit, formation energy -15 kcal/mol

---

### CuI2
Space group P-1 (No. 2), 3 atoms in the conventional cell
Cell: a = 3.232 Å, b = 4.203 Å, c = 8.763 Å, α = 90.26 °, β = 91.16 °, γ = 90.88 °
Cu ×1 at 0.5000 0.5000 0.0000; neighbours 2 I at 2.41 Å
I ×2 at 0.4945 0.4999 0.7250; neighbours 1 Cu at 2.41 Å, 2 I at 3.23 Å
Volume 119.0 Å³ per formula unit, formation energy 2 kcal/mol

---

### HoAgHg2
Space group Fm-3m (No. 225), 16 atoms in the conventional cell
Cell: a = 6.936 Å
Ho ×4 at 0.5000 0.5000 0.0000; neighbours 8 Hg at 3.00 Å, 6 Ag at 3.47 Å
Ag ×4 at 0.5000 0.5000 0.5000; neighbours 8 Hg at 3.00 Å, 6 Ho at 3.47 Å
Hg ×8 at 0.7500 0.7500 0.7500; neighbours 4 Ag at 3.00 Å, 4 Ho at 3.00 Å
Volume 83.4 Å³ per formula unit, formation energy -43 kcal/mol
Same arrangement of atoms: SrAcCd2, DyLuCd2, LiEuTl2, CaMg2Eu

---

### B5H9
Space group P4_1 (No. 76), 112 atoms in the conventional cell
Cell: a = 10.063 Å, c = 9.755 Å
B ×4 at 0.3791 0.8278 0.0725; neighbours 3 H at 1.18–1.34 Å, 3 B at 1.69–1.79 Å
B ×4 at 0.6434 0.3382 0.5126; neighbours 3 H at 1.18–1.34 Å, 3 B at 1.69–1.78 Å
B ×4 at 0.8084 0.2984 0.4602; neighbours 3 H at 1.18–1.34 Å, 3 B at 1.69–1.78 Å
B ×4 at 0.7866 0.1321 0.5198; neighbours 3 H at 1.18–1.34 Å, 3 B at 1.69–1.79 Å
B ×4 at 0.7531 0.2649 0.6200; neighbours 1 H at 1.18 Å, 4 B at 1.69 Å
B ×4 at 0.2115 0.7225 0.5686; neighbours 3 H at 1.18–1.34 Å, 3 B at 1.69–1.79 Å
B ×4 at 0.1947 0.8932 0.5220; neighbours 3 H at 1.18–1.35 Å, 3 B at 1.69–1.79 Å
B ×4 at 0.3607 0.8928 0.4571; neighbours 3 H at 1.18–1.34 Å, 3 B at 1.69–1.79 Å
B ×4 at 0.3774 0.7221 0.5031; neighbours 3 H at 1.18–1.34 Å, 3 B at 1.69–1.79 Å
B ×4 at 0.3246 0.8379 0.6164; neighbours 1 H at 1.18 Å, 4 B at 1.69 Å
H ×4 at 0.6677 0.0864 0.4789; neighbours 2 B at 1.34 Å
H ×4 at 0.5603 0.2411 0.4729; neighbours 2 B at 1.34 Å
H ×4 at 0.7010 0.3359 0.3889; neighbours 2 B at 1.34 Å
H ×4 at 0.8077 0.1814 0.3942; neighbours 2 B at 1.34 Å
H ×4 at 0.5381 0.1173 0.6371; neighbours 1 B at 1.18 Å
H ×4 at 0.6341 0.1299 0.2250; neighbours 1 B at 1.18 Å
H ×4 at 0.5336 0.3544 0.0063; neighbours 1 B at 1.18 Å
H ×4 at 0.5658 0.0249 0.9165; neighbours 1 B at 1.18 Å
H ×4 at 0.8863 0.0243 0.0428; neighbours 1 B at 1.18 Å
H ×4 at 0.8527 0.3530 0.1335; neighbours 1 B at 1.18 Å
H ×4 at 0.6207 0.2171 0.8814; neighbours 2 B at 1.34 Å
H ×4 at 0.7572 0.0885 0.8954; neighbours 2 B at 1.34 Å
H ×4 at 0.8690 0.2167 0.9793; neighbours 2 B at 1.34 Å
H ×4 at 0.7320 0.3447 0.9652; neighbours 2 B at 1.34 Å
H ×4 at 0.5812 0.4373 0.5220; neighbours 1 B at 1.18 Å
H ×4 at 0.8998 0.3609 0.4208; neighbours 1 B at 1.18 Å
H ×4 at 0.8582 0.0403 0.5354; neighbours 1 B at 1.18 Å
H ×4 at 0.7947 0.2970 0.7284; neighbours 1 B at 1.18 Å
Volume 123.5 Å³ per formula unit, formation energy -9 kcal/mol

---

### UHg2
Space group P6/mmm (No. 191), 3 atoms in the conventional cell
Cell: a = 5.006 Å, c = 3.110 Å
U ×1 at 0.0000 0.0000 0.0000; neighbours 2 U at 3.11 Å, 12 Hg at 3.28 Å
Hg ×2 at 0.6667 0.3333 0.5000; neighbours 5 Hg at 2.89–3.11 Å, 6 U at 3.28 Å
Volume 67.5 Å³ per formula unit, formation energy -13 kcal/mol
Same arrangement of atoms: Mg2Dy, Li2Pt, NaHg2, NbAu2

---

### TbRu4B4
Space group I4_1/acd (No. 142), 72 atoms in the conventional cell, origin choice 2
Cell: a = 7.424 Å, c = 15.002 Å
Tb ×8 at 0.5000 0.7500 0.1250; neighbours 12 Ru at 2.90–3.20 Å, 12 B at 2.95–3.18 Å
B ×32 at 0.3328 0.8912 0.9564; neighbours 1 B at 1.80 Å, 5 Ru at 2.12–2.27 Å, 3 Tb at 2.95–3.18 Å
Ru ×32 at 0.3846 0.1015 0.0633; neighbours 5 B at 2.12–2.27 Å, 6 Ru at 2.71–3.09 Å, 3 Tb at 2.90–3.20 Å
Volume 103.4 Å³ per formula unit, formation energy -96 kcal/mol
Same arrangement of atoms: DyRu4B4, CeRu4B4, YbRu4B4, SmRu4B4

---

### Ga2U2O5
Space group P4/mmm (No. 123), 9 atoms in the conventional cell
Cell: a = 3.960 Å, c = 6.894 Å
U ×1 at 0.5000 0.5000 0.0000; neighbours 8 O at 2.57 Å
U ×1 at 0.5000 0.5000 0.5000; neighbours 12 O at 2.68–2.80 Å
Ga ×2 at 0.0000 0.0000 0.7857; neighbours 5 O at 1.97–1.99 Å
O ×4 at 0.5000 0.0000 0.7625; neighbours 2 Ga at 1.99 Å, 4 U at 2.57–2.68 Å
O ×1 at 0.0000 0.0000 0.5000; neighbours 2 Ga at 1.97 Å, 4 U at 2.80 Å
Volume 108.1 Å³ per formula unit, formation energy -493 kcal/mol
Same arrangement of atoms: Nd2Cr2O5, Ho2Ge2O5

---

Polymorphs of K3NpO2F5 (±7 kJ/mol)

A) I4_1/a, 183.2 Å³ per formula unit, energy above the lowest 0.0 kJ/mol; a = 9.045 Å, c = 17.920 Å; origin choice 2
   K (0.737, 0.042, 0.736): 7 F at 2.58–3.09 Å, 3 O at 2.97–3.50 Å
   K (0.500, 0.750, 0.625): 4 F at 2.63 Å, 4 O at 2.84 Å
   K (0.500, 0.750, 0.125): 6 F at 2.51–2.62 Å
   Np (0.000, 0.750, 0.102): 2 O at 1.79 Å, 5 F at 2.24–2.28 Å
   O (0.307, 0.704, 0.851): 1 Np at 1.79 Å, 4 K at 2.84–3.50 Å
   F (0.443, 0.480, 0.108): 1 Np at 2.26 Å, 4 K at 2.51–3.01 Å
   F (0.500, 0.250, 0.021): 1 Np at 2.28 Å, 5 K at 2.62–3.09 Å
   F (0.481, 0.896, 0.751): 1 Np at 2.24 Å, 3 K at 2.58–2.68 Å
B) I4_1/amd, 186.9 Å³ per formula unit, energy above the lowest 5.0 kJ/mol; a = 9.124 Å, c = 17.962 Å; origin choice 2
   K (0.500, 0.250, 0.625): 6 F at 2.47–2.60 Å
   K (0.294, 0.000, 0.500): 6 F at 2.64–2.98 Å, 4 O at 3.28–3.51 Å
   K (0.000, 0.250, 0.375): 4 F at 2.67 Å, 4 O at 2.80 Å
   Np (0.500, 0.750, 0.647): 2 O at 1.79 Å, 5 F at 2.24–2.28 Å
   O (0.804, 0.750, 0.852): 1 Np at 1.79 Å, 5 K at 2.80–3.51 Å
   F (0.500, 0.602, 0.747): 1 Np at 2.24 Å, 3 K at 2.64–2.67 Å
   F (0.500, 0.018, 0.396): 1 Np at 2.26 Å, 3 K at 2.47–2.66 Å
   F (0.500, 0.750, 0.520): 1 Np at 2.28 Å, 5 K at 2.60–2.98 Å